# Crystal structure (computed, ±0.7 kcal/mol per atom)

### LiMnCPO7
Space group P-1 (No. 2), 44 atoms in the conventional cell
Cell: a = 6.028 Å, b = 9.717 Å, c = 9.837 Å, α = 62.83 °, β = 86.77 °, γ = 84.18 °
Li ×2 at 0.9787 0.2090 0.7486; neighbours 5 O at 1.87–2.41 Å
Li ×2 at 0.4947 0.2100 0.2896; neighbours 4 O at 1.86–2.14 Å
Mn ×2 at 0.7590 0.3425 0.9324; neighbours 6 O at 1.86–1.92 Å, 1 C at 2.34 Å
Mn ×2 at 0.7621 0.3393 0.4301; neighbours 6 O at 1.87–1.92 Å, 1 C at 2.36 Å
P ×2 at 0.2460 0.4301 0.9226; neighbours 4 O at 1.53–1.54 Å
P ×2 at 0.2415 0.4330 0.4241; neighbours 4 O at 1.53 Å
C ×2 at 0.7228 0.0759 0.5980; neighbours 3 O at 1.21–1.33 Å, 1 Mn at 2.36 Å
C ×2 at 0.7653 0.0791 0.1060; neighbours 3 O at 1.21–1.33 Å, 1 Mn at 2.34 Å
O ×2 at 0.7986 0.1350 0.9577; neighbours 1 C at 1.32 Å, 1 Mn at 1.91 Å, 1 Li at 2.12 Å
O ×2 at 0.7620 0.1350 0.4492; neighbours 1 C at 1.32 Å, 1 Mn at 1.91 Å, 1 Li at 2.14 Å
O ×2 at 0.2160 0.0557 0.7990; neighbours 1 C at 1.21 Å, 1 Li at 1.87 Å
O ×2 at 0.7208 0.1892 0.6379; neighbours 1 C at 1.33 Å, 1 Mn at 1.91 Å, 1 Li at 2.02 Å
O ×2 at 0.3077 0.0579 0.3169; neighbours 1 C at 1.21 Å, 1 Li at 1.86 Å
O ×2 at 0.7095 0.1977 0.1369; neighbours 1 C at 1.33 Å, 1 Mn at 1.88 Å, 1 Li at 1.96 Å
O ×2 at 0.0667 0.3161 0.9692; neighbours 1 P at 1.53 Å, 1 Mn at 1.88 Å
O ×2 at 0.4599 0.3495 0.8920; neighbours 1 P at 1.53 Å, 1 Mn at 1.86 Å
O ×2 at 0.0638 0.3147 0.4789; neighbours 1 P at 1.54 Å, 1 Mn at 1.87 Å, 1 Li at 2.41 Å
O ×2 at 0.4517 0.3497 0.3907; neighbours 1 P at 1.53 Å, 1 Mn at 1.92 Å, 1 Li at 2.01 Å
O ×2 at 0.8341 0.4197 0.7193; neighbours 1 P at 1.53 Å, 1 Mn at 1.92 Å, 1 Li at 2.04 Å
O ×2 at 0.2798 0.4743 0.5528; neighbours 1 P at 1.53 Å, 1 Mn at 1.89 Å
O ×2 at 0.8216 0.4199 0.2208; neighbours 1 P at 1.53 Å, 1 Mn at 1.87 Å
O ×2 at 0.2809 0.4691 0.0550; neighbours 1 P at 1.54 Å, 1 Mn at 1.88 Å
Volume 127.5 Å³ per formula unit, formation energy -514 kcal/mol

* * *

# Polymorphs of Li5Mn2C2P2O14 (±16 kJ/mol)

A) P1, 263.9 Å³ per formula unit, energy above the lowest 5.4 kJ/mol
   Li: 3 to 4 O at 1.86–2.31 Å
   Mn: 6 O at 1.87–2.34 Å
   P: 4 O at 1.51–1.57 Å
   C: 3 O at 1.25–1.32 Å
   O: 0 to 1 C at 1.25–1.32 Å, 0 to 3 Li at 1.86–2.31 Å, 0 to 1 Mn at 1.87–2.34 Å, 0 to 1 P at 1.51–1.57 Å

B) P2_1/m, 258.7 Å³ per formula unit, energy above the lowest 27.4 kJ/mol
   Li: 4 to 6 O at 1.98–2.38 Å
   Mn: 6 to 7 O at 1.90–2.62 Å
   P: 4 O at 1.52–1.56 Å
   C: 3 O at 1.27–1.31 Å
   O: 0 to 1 C at 1.27–1.31 Å, 0 to 3 Li at 1.98–2.38 Å, 0 to 2 Mn at 1.90–2.62 Å, 0 to 1 P at 1.52–1.56 Å

C) P-1, 261.2 Å³ per formula unit, energy above the lowest 0.6 kJ/mol
   Li: 3 to 5 O at 1.88–2.46 Å
   Mn: 6 O at 1.91–2.35 Å
   P: 4 O at 1.52–1.57 Å
   C: 3 O at 1.25–1.31 Å
   O: 0 to 1 C at 1.25–1.31 Å, 1 to 3 Li at 1.88–2.46 Å, 0 to 1 Mn at 1.91–2.35 Å, 0 to 1 P at 1.52–1.57 Å

D) P-1, 260.2 Å³ per formula unit, energy above the lowest 0.0 kJ/mol
   Li: 4 to 5 O at 1.90–2.48 Å
   Mn: 6 O at 1.91–2.38 Å
   P: 4 O at 1.52–1.56 Å
   C: 3 O at 1.26–1.32 Å
   O: 0 to 1 C at 1.26–1.32 Å, 1 to 3 Li at 1.90–2.48 Å, 0 to 1 Mn at 1.91–2.38 Å, 0 to 1 P at 1.52–1.56 Å

E) P2_1/m, 260.4 Å³ per formula unit, energy above the lowest 38.4 kJ/mol
   Li: 4 to 5 O at 1.90–2.33 Å
   Mn: 6 O at 1.93–2.39 Å
   P: 4 O at 1.52–1.55 Å
   C: 3 O at 1.25–1.33 Å
   O: 0 to 1 C at 1.25–1.33 Å, 0 to 3 Li at 1.90–2.33 Å, 0 to 1 Mn at 1.93–2.39 Å, 0 to 1 P at 1.52–1.55 Å

F) P-1, 266.3 Å³ per formula unit, energy above the lowest 15.2 kJ/mol
   Li: 4 to 5 O at 1.85–2.25 Å
   Mn: 6 O at 1.92–2.48 Å, 0 to 1 C at 2.38 Å
   P: 4 O at 1.52–1.56 Å
   C: 3 O at 1.21–1.34 Å, 0 to 1 Mn at 2.38 Å
   O: 0 to 1 C at 1.21–1.34 Å, 1 to 3 Li at 1.85–2.25 Å, 0 to 1 Mn at 1.92–2.48 Å, 0 to 1 P at 1.52–1.56 Å

G) P-1, 262.2 Å³ per formula unit, energy above the lowest 2.3 kJ/mol
   Li: 4 O at 1.89–2.27 Å
   Mn: 6 O at 1.92–2.29 Å
   P: 4 O at 1.52–1.55 Å
   C: 3 O at 1.25–1.33 Å
   O: 0 to 1 C at 1.25–1.33 Å, 0 to 3 Li at 1.89–2.27 Å, 0 to 1 Mn at 1.92–2.29 Å, 0 to 1 P at 1.52–1.55 Å

H) P1, 267.8 Å³ per formula unit, energy above the lowest 5.3 kJ/mol
   Li: 4 O at 1.88–2.45 Å
   Mn: 6 O at 1.93–2.43 Å
   P: 4 O at 1.51–1.56 Å
   C: 3 O at 1.24–1.31 Å
   O: 0 to 1 C at 1.24–1.31 Å, 0 to 3 Li at 1.88–2.45 Å, 0 to 1 Mn at 1.93–2.43 Å, 0 to 1 P at 1.51–1.56 Å

* * *

# Polymorphs of Mn2C3O9 (±9 kJ/mol)

1) P-1, 188.5 Å³ per formula unit, energy above the lowest 0.0 kJ/mol; a = 7.201 Å, b = 7.764 Å, c = 7.800 Å, α = 60.3 °, β = 85.2 °, γ = 84.9 °
   Mn: 6 O at 1.85–2.31 Å
   C: 3 O at 1.24–1.32 Å
   O: 1 C at 1.24–1.32 Å, 1 to 2 Mn at 1.85–2.31 Å
2) P1, 173.6 Å³ per formula unit, energy above the lowest 10.5 kJ/mol; a = 7.445 Å, b = 7.468 Å, c = 7.495 Å, α = 107.8 °, β = 107.1 °, γ = 105.9 °
   Mn: 6 O at 1.88–2.48 Å, 0 to 1 C at 2.34 Å
   C: 3 O at 1.25–1.32 Å, 0 to 1 Mn at 2.34 Å
   O: 1 C at 1.25–1.32 Å, 1 to 2 Mn at 1.88–2.48 Å